Reactions of UO3 with oxides of the alkaline earth metals (calculated, from a machine-learned potential, ±4 kcal/mol)

element,reaction,energy per formula unit of product (kcal/mol)
Ca,3 CaO + UO3 -> Ca3UO6,-46
Sr,3 SrO + UO3 -> Sr3UO6,-63
Ba,3 BaO + UO3 -> Ba3UO6,-44